## Crystal structures (computed, ±0.05 eV/atom)

### PrErMn4Co13
Space group Cm (No. 8), 38 atoms in the conventional cell
Cell: a = 9.598 Å, b = 8.445 Å, c = 6.344 Å, β = 99.72 °
Pr ×2 at 0.1519 0.5000 0.3441
Er ×2 at 0.8463 0.5000 0.6577
Mn ×2 at 0.5981 0.5000 0.8907
Mn ×2 at 0.4034 0.5000 0.1083
Mn ×4 at 0.7505 0.7491 0.9987
Co ×4 at 0.6453 0.3567 0.2946
Co ×4 at 0.8560 0.8549 0.7062
Co ×4 at 0.9998 0.2879 0.9983
Co ×4 at 0.9054 0.2525 0.3497
Co ×2 at 0.1538 0.5000 0.8379
Co ×4 at 0.0937 0.7486 0.6519
Co ×2 at 0.8441 0.5000 0.1621
Co ×2 at 0.5011 0.5000 0.5005
Volume 253.4 Å³ per formula unit, formation energy -0.054 eV/atom

### ErCoNi
Space group Imma (No. 74), 12 atoms in the conventional cell
Cell: a = 4.905 Å, b = 5.059 Å, c = 7.255 Å
Er ×4 at 0.0000 0.2500 0.3777
Co ×4 at 0.7500 0.2500 0.7500
Ni ×4 at 0.5000 0.0000 0.5000
Volume 45.0 Å³ per formula unit, formation energy -0.333 eV/atom

### CoErO3
Space group Pnma (No. 62), 20 atoms in the conventional cell
Cell: a = 5.423 Å, b = 7.304 Å, c = 5.081 Å
Er ×4 at 0.4255 0.7500 0.5210
Co ×4 at 0.5000 0.5000 0.0000
O ×4 at 0.0303 0.7500 0.3967
O ×8 at 0.3025 0.0512 0.3095
Volume 50.3 Å³ per formula unit, formation energy -2.644 eV/atom

### Er2Co12P7
Space group P-6 (No. 174), 21 atoms in the conventional cell
Cell: a = 8.972 Å, c = 3.565 Å
Er ×1 at 0.3333 0.6667 0.5000
Er ×1 at 0.0000 0.0000 0.0000
Co ×3 at 0.7851 0.1777 0.0000
Co ×3 at 0.0497 0.7689 0.5000
Co ×3 at 0.8984 0.4347 0.5000
Co ×3 at 0.6069 0.7080 0.0000
P ×1 at 0.6667 0.3333 0.0000
P ×3 at 0.2624 0.0427 0.5000
P ×3 at 0.3736 0.4485 0.0000
Volume 248.5 Å³ per formula unit, formation energy -0.817 eV/atom
Same arrangement of atoms: Lu2Ni12As7, Er2Ni12As7, Lu2Ni12P7, Sc2Co12P7

* * *

## Crystal structures (±5 kJ/mol per atom)

PrErCo17
Space group R3m (No. 160), 57 atoms in the conventional cell
Cell: a = 8.310 Å, c = 12.131 Å
Pr ×3 at 0.0000 0.0000 0.3451
Er ×3 at 0.0000 0.0000 0.6576
Co ×18 at 0.0458 0.6677 0.6663
Co ×9 at 0.8319 0.6638 0.5135
Co ×9 at 0.1688 0.3376 0.4876
Co ×9 at 0.1659 0.3318 0.8324
Co ×3 at 0.0000 0.0000 0.9034
Co ×3 at 0.0000 0.0000 0.0953
Volume 241.9 Å³ per formula unit, formation energy -139 kJ/mol

---

Er5CoSb2
Space group Pnma (No. 62), 32 atoms in the conventional cell
Cell: a = 11.866 Å, b = 8.691 Å, c = 7.722 Å
Er ×4 at 0.2923 0.2500 0.6571
Er ×4 at 0.5017 0.2500 0.9507
Er ×4 at 0.1946 0.2500 0.1238
Er ×8 at 0.4335 0.4603 0.3211
Co ×4 at 0.0116 0.2500 0.9256
Sb ×8 at 0.1718 0.4916 0.4291
Volume 199.1 Å³ per formula unit, formation energy -632 kJ/mol

---

ErCo5Si3
Space group P6_3/m (No. 176), 54 atoms in the conventional cell
Cell: a = 14.624 Å, c = 3.675 Å
Er ×6 at 0.8994 0.6062 0.2500
Co ×6 at 0.7753 0.3473 0.2500
Co ×6 at 0.0743 0.5406 0.2500
Co ×6 at 0.7820 0.7326 0.2500
Co ×6 at 0.5870 0.8523 0.2500
Co ×6 at 0.9718 0.8721 0.2500
Si ×6 at 0.2380 0.5560 0.2500
Si ×6 at 0.7521 0.8691 0.2500
Si ×6 at 0.6305 0.5696 0.2500
Volume 113.4 Å³ per formula unit, formation energy -505 kJ/mol

---

ErCoSi2
Space group Cmcm (No. 63), 16 atoms in the conventional cell
Cell: a = 3.970 Å, b = 16.289 Å, c = 3.913 Å
Er ×4 at 0.0000 0.8912 0.7500
Co ×4 at 0.5000 0.8225 0.2500
Si ×4 at 0.5000 0.7498 0.7500
Si ×4 at 0.5000 0.9579 0.2500
Volume 63.3 Å³ per formula unit, formation energy -295 kJ/mol

---

ErCo9Si4
Space group I4/mcm (No. 140), 56 atoms in the conventional cell
Cell: a = 7.668 Å, c = 11.428 Å
Er ×4 at 0.5000 0.5000 0.2500
Co ×4 at 0.0000 0.5000 0.5000
Co ×16 at 0.1316 0.6316 0.1807
Co ×16 at 0.0707 0.1977 0.5000
Si ×16 at 0.6678 0.1678 0.1229
Volume 168.0 Å³ per formula unit, formation energy -589 kJ/mol

---

ErCo2Si2
Space group I4/mmm (No. 139), 10 atoms in the conventional cell
Cell: a = 3.849 Å, c = 9.691 Å
Er ×2 at 0.5000 0.5000 0.5000
Co ×4 at 0.5000 0.0000 0.7500
Si ×4 at 0.0000 0.0000 0.6264
Volume 71.8 Å³ per formula unit, formation energy -394 kJ/mol

---

ErCoSi
Space group Pnma (No. 62), 12 atoms in the conventional cell
Cell: a = 6.753 Å, b = 4.104 Å, c = 7.039 Å
Er ×4 at 0.4911 0.2500 0.6921
Co ×4 at 0.6486 0.2500 0.0639
Si ×4 at 0.7999 0.2500 0.3963
Volume 48.8 Å³ per formula unit, formation energy -224 kJ/mol

---

Er3Co2Si3
Space group Cmcm (No. 63), 32 atoms in the conventional cell
Cell: a = 4.060 Å, b = 10.273 Å, c = 13.409 Å
Er ×4 at 0.0000 0.3625 0.7500
Er ×8 at 0.0000 0.0807 0.6129
Co ×8 at 0.0000 0.2136 0.0799
Si ×4 at 0.5000 0.1686 0.7500
Si ×8 at 0.0000 0.3833 0.5393
Volume 139.8 Å³ per formula unit, formation energy -621 kJ/mol